Relaxed crystal structures (calculated, machine-learned potential, ±0.9 kcal/mol per atom)

K4Ru2Cl10O
Space group I4/mmm (No. 139), 34 atoms in the conventional cell
Cell: a = 7.033 Å, c = 16.908 Å
K ×4 at 0.0000 0.5000 0.5000; neighbours 8 Cl at 3.14 Å, 2 O at 3.52 Å
K ×4 at 0.0000 0.5000 0.2500; neighbours 12 Cl at 3.40–3.52 Å
Ru ×4 at 0.5000 0.5000 0.3939; neighbours 1 O at 1.79 Å, 5 Cl at 2.31–2.37 Å
Cl ×16 at 0.7625 0.2375 0.1134; neighbours 1 Ru at 2.37 Å, 4 K at 3.14–3.40 Å
Cl ×4 at 0.5000 0.5000 0.2570; neighbours 1 Ru at 2.31 Å, 4 K at 3.52 Å
O ×2 at 0.0000 0.0000 0.0000; neighbours 2 Ru at 1.79 Å, 4 K at 3.52 Å
Volume 418.2 Å³ per formula unit, formation energy -587 kcal/mol

---

KSn4S3ClO12
Space group P1 (No. 1), 42 atoms in the conventional cell
Cell: a = 7.637 Å, b = 10.211 Å, c = 10.407 Å, α = 63.99 °, β = 88.28 °, γ = 85.06 °
K ×1 at 0.0340 0.3628 0.3093; neighbours 7 O at 2.63–3.11 Å
K ×1 at 0.5266 0.6838 0.7045; neighbours 8 O at 2.58–3.09 Å
Sn ×1 at 0.5071 0.3572 0.3305; neighbours 5 O at 2.11–2.89 Å
Sn ×1 at 0.0353 0.7089 0.6027; neighbours 5 O at 2.17–2.91 Å
Sn ×1 at 0.7938 0.2517 0.7305; neighbours 3 O at 2.16–2.85 Å, 2 Cl at 2.61–2.69 Å
Sn ×1 at 0.8150 0.8287 0.0460; neighbours 2 O at 2.41–2.77 Å, 2 Cl at 2.69–2.86 Å
Sn ×1 at 0.3368 0.7439 0.2159; neighbours 2 O at 2.30 Å
Sn ×1 at 0.7882 0.9746 0.2484; neighbours 2 O at 2.21–2.24 Å, 1 Cl at 3.18 Å
Sn ×1 at 0.2768 0.2513 0.0008; neighbours 5 O at 2.20–2.94 Å, 1 Cl at 2.93 Å
Sn ×1 at 0.4626 0.8690 0.9137; neighbours 1 O at 2.59 Å, 1 Cl at 2.73 Å
S ×1 at 0.7482 0.0671 0.5488; neighbours 4 O at 1.45–1.52 Å
S ×1 at 0.7356 0.5658 0.4117; neighbours 4 O at 1.44–1.52 Å
S ×1 at 0.2327 0.9739 0.3504; neighbours 4 O at 1.44–1.50 Å
S ×1 at 0.6965 0.3401 0.0675; neighbours 4 O at 1.43–1.50 Å
S ×1 at 0.2810 0.4279 0.6704; neighbours 4 O at 1.44–1.51 Å
S ×1 at 0.1772 0.5999 0.9659; neighbours 4 O at 1.46–1.49 Å
Cl ×1 at 0.0193 0.0249 0.8550; neighbours 2 Sn at 2.61–2.69 Å
Cl ×1 at 0.5892 0.0932 0.9499; neighbours 5 Sn at 2.69–3.18 Å
O ×1 at 0.7188 0.4426 0.9215; neighbours 1 S at 1.43 Å, 1 K at 2.83 Å
O ×1 at 0.7458 0.9105 0.5984; neighbours 1 S at 1.45 Å, 1 K at 2.77 Å, 1 Sn at 2.88 Å
O ×1 at 0.1443 0.4428 0.0187; neighbours 1 S at 1.49 Å, 1 Sn at 2.20 Å, 1 K at 2.89 Å
O ×1 at 0.6780 0.5856 0.5357; neighbours 1 S at 1.44 Å, 1 K at 2.58 Å
O ×1 at 0.2423 0.1270 0.3130; neighbours 1 S at 1.44 Å, 1 K at 2.76 Å, 1 Sn at 2.94 Å
O ×1 at 0.3534 0.3526 0.5897; neighbours 1 S at 1.44 Å, 1 Sn at 2.89 Å
O ×1 at 0.6235 0.1408 0.4217; neighbours 1 S at 1.52 Å, 1 Sn at 2.11 Å
O ×1 at 0.7137 0.4091 0.4386; neighbours 1 S at 1.52 Å, 2 Sn at 2.19–2.80 Å, 1 K at 2.86 Å
O ×1 at 0.2228 0.8840 0.5074; neighbours 1 S at 1.49 Å, 1 Sn at 2.24 Å, 1 K at 3.09 Å
O ×1 at 0.7213 0.4049 0.1693; neighbours 1 S at 1.50 Å, 1 Sn at 2.23 Å, 1 K at 2.74 Å
O ×1 at 0.2764 0.5907 0.5826; neighbours 1 S at 1.50 Å, 1 Sn at 2.17 Å, 1 K at 2.77 Å
O ×1 at 0.1493 0.6777 0.8091; neighbours 1 S at 1.48 Å, 1 Sn at 2.22 Å, 1 K at 3.05 Å
O ×1 at 0.6729 0.1105 0.6603; neighbours 1 S at 1.50 Å, 1 Sn at 2.16 Å
O ×1 at 0.6242 0.6603 0.2828; neighbours 1 S at 1.50 Å, 2 Sn at 2.30–2.77 Å
O ×1 at 0.0753 0.9493 0.2837; neighbours 1 S at 1.50 Å, 1 Sn at 2.21 Å
O ×1 at 0.5153 0.2883 0.0995; neighbours 1 S at 1.50 Å, 2 Sn at 2.25–2.78 Å
O ×1 at 0.1031 0.3921 0.7250; neighbours 1 S at 1.47 Å, 3 Sn at 2.85–2.91 Å
O ×1 at 0.0546 0.6607 0.0410; neighbours 1 S at 1.47 Å, 1 Sn at 2.41 Å, 1 K at 3.11 Å
O ×1 at 0.9204 0.1198 0.5073; neighbours 1 S at 1.45 Å, 1 K at 2.63 Å
O ×1 at 0.9184 0.5930 0.3766; neighbours 1 S at 1.45 Å, 1 K at 2.80 Å
O ×1 at 0.3869 0.9175 0.2929; neighbours 1 S at 1.49 Å, 1 Sn at 2.31 Å
O ×1 at 0.8270 0.2102 0.1077; neighbours 1 S at 1.50 Å, 1 Sn at 2.24 Å
O ×1 at 0.3962 0.3956 0.7980; neighbours 1 S at 1.51 Å, 1 Sn at 2.20 Å, 1 K at 2.92 Å
O ×1 at 0.3599 0.6094 0.9976; neighbours 1 S at 1.46 Å, 1 Sn at 2.59 Å, 1 K at 3.07 Å
Volume 363.3 Å³ per formula unit, formation energy -703 kcal/mol

---

K3Sn2S3ClO3
Space group P2_1 (No. 4), 24 atoms in the conventional cell
Cell: a = 9.167 Å, b = 6.988 Å, c = 9.398 Å, β = 118.92 °
K ×2 at 0.1958 0.0473 0.8471; neighbours 3 O at 2.55–2.77 Å
K ×2 at 0.4873 0.2560 0.7501; neighbours 2 O at 2.62–3.02 Å, 2 Cl at 3.00 Å
K ×2 at 0.2633 0.2738 0.2307; neighbours 3 O at 2.72–3.24 Å, 2 Cl at 2.96–3.02 Å
Sn ×2 at 0.1260 0.5446 0.8168; neighbours 2 S at 2.53–2.59 Å
Sn ×2 at 0.7875 0.2601 0.5331; neighbours 2 O at 2.17–2.24 Å, 1 Cl at 2.70 Å
S ×2 at 0.8878 0.2173 0.9537; neighbours 1 O at 1.61 Å, 1 Sn at 2.53 Å
S ×2 at 0.0506 0.2572 0.4451; neighbours 1 O at 1.65 Å
S ×2 at 0.5925 0.1817 0.1385; neighbours 1 O at 1.68 Å, 1 Sn at 2.59 Å
Cl ×2 at 0.4733 0.5424 0.5068; neighbours 1 Sn at 2.70 Å, 4 K at 2.96–3.02 Å
O ×2 at 0.7832 0.4134 0.8915; neighbours 1 S at 1.61 Å, 3 K at 2.55–2.72 Å
O ×2 at 0.0922 0.4708 0.3994; neighbours 1 S at 1.65 Å, 1 Sn at 2.24 Å, 2 K at 2.59–3.04 Å
O ×2 at 0.6341 0.3479 0.2817; neighbours 1 S at 1.68 Å, 1 Sn at 2.17 Å, 3 K at 2.77–3.24 Å
Volume 263.5 Å³ per formula unit, formation energy -304 kcal/mol

---

K2SnCl4O
Space group Pnma (No. 62), 32 atoms in the conventional cell
Cell: a = 11.800 Å, b = 9.472 Å, c = 7.382 Å
K ×8 at 0.3339 0.5394 0.8738; neighbours 1 O at 2.64 Å, 7 Cl at 3.14–3.50 Å
Sn ×4 at 0.5478 0.2500 0.4987; neighbours 1 O at 1.87 Å, 4 Cl at 2.38–2.58 Å
Cl ×4 at 0.3432 0.2500 0.5803; neighbours 1 Sn at 2.49 Å, 4 K at 3.27–3.50 Å
Cl ×8 at 0.5752 0.0579 0.7027; neighbours 1 Sn at 2.38 Å, 3 K at 3.24–3.31 Å
Cl ×4 at 0.2354 0.7500 0.5485; neighbours 1 Sn at 2.58 Å, 4 K at 3.14–3.33 Å
O ×4 at 0.4605 0.7500 0.7540; neighbours 1 Sn at 1.87 Å, 2 K at 2.64 Å
Volume 206.3 Å³ per formula unit, formation energy -303 kcal/mol

---

K2TcCl5O
Space group Pnma (No. 62), 36 atoms in the conventional cell
Cell: a = 12.906 Å, b = 9.826 Å, c = 6.735 Å
K ×8 at 0.3547 0.5000 0.6587; neighbours 10 Cl at 3.15–3.59 Å
Tc ×4 at 0.4079 0.2500 0.1653; neighbours 1 O at 1.63 Å, 5 Cl at 2.37–2.54 Å
Cl ×4 at 0.2505 0.2500 0.3905; neighbours 1 Tc at 2.54 Å, 4 K at 3.21–3.33 Å
Cl ×8 at 0.3949 0.0093 0.1855; neighbours 1 Tc at 2.37 Å, 4 K at 3.23–3.59 Å
Cl ×4 at 0.2793 0.2500 0.9137; neighbours 1 Tc at 2.37 Å, 4 K at 3.15–3.43 Å
Cl ×4 at 0.5005 0.2500 0.4702; neighbours 1 Tc at 2.38 Å, 4 K at 3.21–3.34 Å
O ×4 at 0.5071 0.2500 0.0145; neighbours 1 Tc at 1.63 Å
Volume 213.5 Å³ per formula unit, formation energy -330 kcal/mol

---

K3TlCl6O2
Space group P1 (No. 1), 84 atoms in the conventional cell
Cell: a = 14.231 Å, b = 14.233 Å, c = 14.235 Å, α = 114.76 °, β = 114.78 °, γ = 99.28 °
K: neighbours 0 to 6 O at 2.72–3.54 Å, 2 to 8 Cl at 3.00–3.69 Å
Tl: neighbours 6 Cl at 2.37–2.80 Å
Cl: neighbours 1 Tl at 2.37–2.80 Å, 0 to 5 K at 3.00–3.69 Å
O: neighbours 0 to 2 O at 1.20–1.47 Å, 1 to 3 K at 2.72–3.54 Å
Volume 310.0 Å³ per formula unit, formation energy -354 kcal/mol

---

K2TlCl5O2
Space group P2_1/c (No. 14), 40 atoms in the conventional cell
Cell: a = 9.671 Å, b = 12.197 Å, c = 8.270 Å, β = 91.69 °
K ×4 at 0.6040 0.1554 0.9853; neighbours 3 O at 2.64–2.82 Å, 6 Cl at 3.05–3.56 Å
K ×4 at 0.9674 0.8532 0.9316; neighbours 2 O at 2.66–2.90 Å, 8 Cl at 3.08–3.67 Å
Tl ×4 at 0.7897 0.4814 0.9792; neighbours 6 Cl at 2.46–2.85 Å
Cl ×4 at 0.9804 0.0665 0.6888; neighbours 2 Tl at 2.56–2.85 Å, 3 K at 3.29–3.67 Å
Cl ×4 at 0.5860 0.0998 0.6169; neighbours 1 Tl at 2.51 Å, 2 K at 3.12–3.18 Å
Cl ×4 at 0.6905 0.9512 0.1749; neighbours 1 O at 1.65 Å, 1 Tl at 2.79 Å, 3 K at 3.05–3.60 Å
Cl ×4 at 0.7677 0.8296 0.5803; neighbours 1 Tl at 2.46 Å, 2 K at 3.22–3.45 Å
Cl ×4 at 0.8239 0.1947 0.3331; neighbours 1 Tl at 2.49 Å, 4 K at 3.08–3.56 Å
O ×4 at 0.7937 0.0032 0.0399; neighbours 1 Cl at 1.65 Å, 3 K at 2.64–2.90 Å
O ×4 at 0.5257 0.8073 0.7185; neighbours 2 K at 2.78–2.82 Å
Volume 243.8 Å³ per formula unit, formation energy -204 kcal/mol

---

KUClO3
Space group P2_1/m (No. 11), 12 atoms in the conventional cell
Cell: a = 7.011 Å, b = 4.082 Å, c = 8.384 Å, β = 103.90 °
K ×2 at 0.3587 0.2500 0.2554; neighbours 6 O at 2.71–3.44 Å, 3 Cl at 3.23–3.37 Å
U ×2 at 0.1212 0.2500 0.6796; neighbours 5 O at 1.81–2.27 Å, 2 Cl at 2.93 Å
Cl ×2 at 0.7158 0.2500 0.0741; neighbours 2 U at 2.93 Å, 3 K at 3.23–3.37 Å
O ×2 at 0.9494 0.2500 0.4136; neighbours 3 U at 2.20–2.27 Å, 1 K at 3.44 Å
O ×2 at 0.3573 0.2500 0.6219; neighbours 1 U at 1.83 Å, 3 K at 2.86–3.08 Å
O ×2 at 0.8964 0.2500 0.7506; neighbours 1 U at 1.81 Å, 2 K at 2.71 Å
Volume 116.5 Å³ per formula unit, formation energy -405 kcal/mol